Crystal structures (computed, ±0.03 eV/atom)

### Na3VSO3
Space group R3c (No. 161), 48 atoms in the conventional cell
Cell: a = 8.499 Å, c = 12.163 Å
Na ×18 at 0.6421 0.9745 0.0659; neighbours 4 O at 2.35–2.67 Å, 2 S at 2.88–3.05 Å
V ×6 at 0.3333 0.6667 0.3487; neighbours 3 O at 1.69 Å, 1 S at 2.23 Å
S ×6 at 0.3333 0.6667 0.1652; neighbours 1 V at 2.23 Å, 6 Na at 2.88–3.05 Å
O ×18 at 0.1448 0.4765 0.3919; neighbours 1 V at 1.69 Å, 4 Na at 2.35–2.67 Å
Volume 126.8 Å³ per formula unit, formation energy -2.046 eV/atom
Same arrangement of atoms: Na3PSO3

### Na3VS3O
Space group Cmc2_1 (No. 36), 32 atoms in the conventional cell
Cell: a = 9.605 Å, b = 11.841 Å, c = 5.848 Å
Na ×4 at 0.0000 0.6183 0.9638; neighbours 1 O at 2.31 Å, 5 S at 2.80–3.02 Å
Na ×8 at 0.2071 0.8798 0.9843; neighbours 1 O at 2.30 Å, 5 S at 2.81–3.19 Å
V ×4 at 0.0000 0.2033 0.8844; neighbours 1 O at 1.66 Å, 3 S at 2.17–2.19 Å
S ×8 at 0.1906 0.1239 0.0001; neighbours 1 V at 2.17 Å, 5 Na at 2.84–3.19 Å
S ×4 at 0.0000 0.6179 0.4808; neighbours 1 V at 2.19 Å, 5 Na at 2.80–3.02 Å
O ×4 at 0.0000 0.8015 0.1007; neighbours 1 V at 1.66 Å, 3 Na at 2.30 Å
Volume 166.3 Å³ per formula unit, formation energy -1.494 eV/atom

Crystal structures (±0.03 eV per atom)

Na2VS2O9
Space group P2_12_12_1 (No. 19), 56 atoms in the conventional cell
Cell: a = 6.288 Å, b = 6.733 Å, c = 16.506 Å
Na ×4 at 0.8252 0.6491 0.4080
Na ×4 at 0.6234 0.8840 0.2384
V ×4 at 0.5387 0.3506 0.5882
S ×4 at 0.3580 0.1118 0.7508
S ×4 at 0.4596 0.5852 0.0689
O ×4 at 0.2748 0.7030 0.0947
O ×4 at 0.5169 0.5622 0.6744
O ×4 at 0.5219 0.1473 0.6874
O ×4 at 0.7275 0.2158 0.2336
O ×4 at 0.5274 0.0913 0.5211
O ×4 at 0.9465 0.1179 0.9040
O ×4 at 0.8541 0.3103 0.6043
O ×4 at 0.2740 0.0560 0.2250
O ×4 at 0.9535 0.4935 0.0153
Volume 174.7 Å³ per formula unit, formation energy -28.47 eV per formula unit

---

Na3VS3O
Space group Pnma (No. 62), 32 atoms in the conventional cell
Cell: a = 5.855 Å, b = 9.596 Å, c = 11.832 Å
Na ×8 at 0.2486 0.4564 0.1294
Na ×4 at 0.2386 0.7500 0.3679
V ×4 at 0.3440 0.2500 0.4530
S ×4 at 0.2530 0.7500 0.1317
S ×8 at 0.2292 0.0590 0.3736
O ×4 at 0.6275 0.2500 0.4485
Volume 166.2 Å³ per formula unit, formation energy -11.96 eV per formula unit

---

Na2VS2O12
Space group Pc (No. 7), 34 atoms in the conventional cell
Cell: a = 4.822 Å, b = 8.411 Å, c = 11.507 Å, β = 91.40 °
Na ×2 at 0.1532 0.7610 0.3815
Na ×2 at 0.7322 0.7196 0.6369
V ×2 at 0.8972 0.8371 0.9431
S ×2 at 0.3818 0.9615 0.1122
S ×2 at 0.6280 0.5039 0.8935
O ×2 at 0.2998 0.9099 0.2250
O ×2 at 0.7286 0.5291 0.7780
O ×2 at 0.2126 0.4389 0.1422
O ×2 at 0.7453 0.0174 0.9051
O ×2 at 0.3178 0.1267 0.0853
O ×2 at 0.7692 0.3729 0.9535
O ×2 at 0.6828 0.9304 0.0960
O ×2 at 0.3306 0.4904 0.8989
O ×2 at 0.2343 0.8595 0.0192
O ×2 at 0.7023 0.6560 0.9679
O ×2 at 0.9861 0.1908 0.3113
O ×2 at 0.1979 0.4189 0.6502
Volume 233.3 Å³ per formula unit, formation energy -26.45 eV per formula unit

---

NaV3S2O14
Space group R32 (No. 155), 60 atoms in the conventional cell
Cell: a = 6.964 Å, c = 17.187 Å
Na ×3 at 0.0000 0.0000 0.0000
V ×9 at 0.2169 0.8836 0.8333
S ×6 at 0.3333 0.6667 0.9726
O ×6 at 0.6667 0.3333 0.7214
O ×18 at 0.2204 0.7855 0.9406
O ×18 at 0.4613 0.9204 0.8097
Volume 240.6 Å³ per formula unit, formation energy -39.64 eV per formula unit

---

Na4VS3O13
Space group P2_1/c (No. 14), 168 atoms in the conventional cell
Cell: a = 8.558 Å, b = 15.874 Å, c = 15.408 Å, β = 90.02 °
Na ×4 at 0.3542 0.0860 0.7458
Na ×4 at 0.3121 0.2785 0.9668
Na ×4 at 0.6759 0.2191 0.3107
Na ×4 at 0.8140 0.7173 0.3206
Na ×4 at 0.2158 0.9233 0.2254
Na ×4 at 0.3052 0.9526 0.4902
Na ×4 at 0.8371 0.5707 0.5084
Na ×4 at 0.1453 0.7217 0.4694
V ×4 at 0.0267 0.0784 0.3686
V ×4 at 0.4729 0.5747 0.3604
S ×4 at 0.0621 0.5449 0.3404
S ×4 at 0.9065 0.6016 0.9261
S ×4 at 0.0546 0.2209 0.8388
S ×4 at 0.5627 0.2798 0.1346
S ×4 at 0.4267 0.4236 0.8396
S ×4 at 0.4582 0.6122 0.5613
O ×4 at 0.6006 0.7251 0.8915
O ×4 at 0.5797 0.3285 0.2151
O ×4 at 0.1405 0.1032 0.4790
O ×4 at 0.1723 0.3267 0.2924
O ×4 at 0.7305 0.9569 0.6806
O ×4 at 0.2303 0.5245 0.3458
O ×4 at 0.6502 0.6042 0.3699
O ×4 at 0.3987 0.5662 0.4834
O ×4 at 0.0418 0.9577 0.4164
O ×4 at 0.0093 0.9718 0.7499
O ×4 at 0.8987 0.2956 0.3054
O ×4 at 0.7741 0.5693 0.8793
O ×4 at 0.5389 0.4495 0.3649
O ×4 at 0.3402 0.6853 0.9344
O ×4 at 0.0320 0.8678 0.8653
O ×4 at 0.3488 0.6787 0.5819
O ×4 at 0.9064 0.8124 0.6798
O ×4 at 0.0440 0.3142 0.0974
O ×4 at 0.9738 0.4876 0.3971
O ×4 at 0.0636 0.2073 0.9331
O ×4 at 0.5351 0.4493 0.7674
O ×4 at 0.5725 0.8318 0.6561
O ×4 at 0.4834 0.0385 0.4193
O ×4 at 0.3842 0.3578 0.4533
O ×4 at 0.1458 0.6078 0.1049
O ×4 at 0.3780 0.8087 0.8456
Volume 261.7 Å³ per formula unit, formation energy -43.02 eV per formula unit

---

NaVS2O8
Space group P2_1/c (No. 14), 48 atoms in the conventional cell
Cell: a = 10.438 Å, b = 5.163 Å, c = 14.042 Å, β = 130.45 °
Na ×4 at 0.7512 0.7218 0.1254
V ×4 at 0.7498 0.7554 0.8747
S ×4 at 0.1120 0.7497 0.4440
S ×4 at 0.6115 0.2376 0.1935
O ×4 at 0.4662 0.7522 0.4358
O ×4 at 0.9645 0.2657 0.1851
O ×4 at 0.9912 0.7532 0.4656
O ×4 at 0.4912 0.2325 0.2158
O ×4 at 0.2734 0.9599 0.2363
O ×4 at 0.7707 0.4694 0.9847
O ×4 at 0.7893 0.4971 0.5008
O ×4 at 0.2875 0.0069 0.7505
Volume 144.0 Å³ per formula unit, formation energy -23.41 eV per formula unit